Polymorphs of U3Ga2Ge3 (calculated, from a machine-learned potential, ±5 kJ/mol)

A) I4cm, 164.9 Å³ per formula unit, relative energy 0.0 kJ/mol; a = 7.721 Å, c = 11.066 Å
   U (0.159, 0.341, 0.017): 6 Ge at 2.91–3.47 Å, 4 Ga at 3.01–3.49 Å, 9 U at 3.46–4.12 Å
   U (0.500, 0.500, 0.253): 6 Ge at 2.76–3.00 Å, 4 Ga at 3.11 Å, 8 U at 3.91–4.12 Å
   Ga (0.139, 0.361, 0.332): 3 Ge at 2.63–2.72 Å, 6 U at 3.01–3.49 Å, 1 Ga at 3.04 Å
   Ge (0.352, 0.148, 0.203): 3 Ga at 2.63–2.72 Å, 6 U at 2.96–3.47 Å
   Ge (0.000, 0.000, 0.003): 6 U at 2.76–2.91 Å
B) Fmm2, 163.3 Å³ per formula unit, relative energy 187.1 kJ/mol; a = 10.734 Å, b = 11.416 Å, c = 10.659 Å
   U (0.000, 0.190, 0.829): 5 U at 2.70–4.34 Å, 6 Ge at 2.92–3.21 Å, 4 Ga at 3.29–3.82 Å
   U (0.314, 0.000, 0.170): 6 Ge at 2.94–3.07 Å, 4 Ga at 2.98–3.48 Å, 7 U at 3.40–4.58 Å
   U (0.500, 0.861, 0.653): 7 U at 2.70–4.58 Å, 5 Ge at 2.83–3.12 Å, 4 Ga at 3.17–3.41 Å
   Ga (0.250, 0.250, 0.995): 4 Ge at 2.64–3.00 Å, 6 U at 3.29–3.48 Å
   Ga (0.126, 0.000, 0.376): 3 Ge at 2.64–2.67 Å, 1 Ga at 2.71 Å, 6 U at 2.98–3.82 Å
   Ge (0.359, 0.000, 0.455): 1 Ga at 2.64 Å, 6 U at 2.95–3.07 Å
   Ge (0.000, 0.861, 0.533): 4 Ga at 2.67–3.00 Å, 5 U at 2.83–3.21 Å
   Ge (0.250, 0.750, 0.243): 2 Ga at 2.64–2.69 Å, 6 U at 2.92–3.12 Å

* * *

Crystal structures (±6 kJ/mol per atom)

U2Co2Ga
Space group P4/mbm (No. 127), 10 atoms in the conventional cell
Cell: a = 7.036 Å, c = 3.457 Å
U ×4 at 0.6750 0.1750 0.5000; neighbours 6 Co at 2.57–2.79 Å, 4 Ga at 3.12 Å, 7 U at 3.46–3.67 Å
Ga ×2 at 0.0000 0.0000 0.0000; neighbours 4 Co at 2.75 Å, 8 U at 3.12 Å
Co ×4 at 0.1332 0.6332 0.0000; neighbours 6 U at 2.57–2.79 Å, 1 Co at 2.65 Å, 2 Ga at 2.75 Å
Volume 85.5 Å³ per formula unit, formation energy −149 kJ/mol

---

UCoGa
Space group P-62m (No. 189), 9 atoms in the conventional cell
Cell: a = 6.637 Å, c = 3.928 Å
U ×3 at 0.4219 0.4219 0.0000; neighbours 6 Co at 2.79–3.84 Å, 6 Ga at 2.99–3.13 Å, 8 U at 3.44–4.85 Å
Ga ×3 at 0.7613 0.7613 0.5000; neighbours 4 Co at 2.52–2.58 Å, 2 Ga at 2.74 Å, 6 U at 2.99–3.13 Å
Co ×2 at 0.6667 0.3333 0.5000; neighbours 3 Ga at 2.58 Å, 6 U at 2.79 Å
Co ×1 at 0.0000 0.0000 0.0000; neighbours 6 Ga at 2.52 Å, 6 U at 2.80–3.84 Å
Volume 49.9 Å³ per formula unit, formation energy −125 kJ/mol

* * *

Polymorphs of UCo2Ge2 (±0.8 kcal/mol)

a) I4/mmm, 78.5 Å³ per formula unit, energy above the lowest 0.0 kcal/mol
   U: 10 Ge at 3.09–3.68 Å, 8 Co at 3.17 Å, 4 U at 3.99 Å
   Co: 4 Ge at 2.34 Å, 4 Co at 2.82 Å, 4 U at 3.17 Å
   Ge: 4 Co at 2.34 Å, 1 Ge at 2.50 Å, 5 U at 3.09–3.68 Å

b) P4/nmm, 77.2 Å³ per formula unit, energy above the lowest 0.3 kcal/mol
   U: 9 Ge at 3.05–3.70 Å, 9 Co at 3.06–3.64 Å, 4 U at 4.00 Å
   Co: 4 Ge at 2.38 Å, 4 Co at 2.83 Å, 4 U at 3.14 Å
   Co: 5 Ge at 2.30–2.35 Å, 5 U at 3.06–3.64 Å
   Ge: 4 Co at 2.35 Å, 4 Ge at 2.83 Å, 4 U at 3.12 Å
   Ge: 5 Co at 2.30–2.38 Å, 5 U at 3.05–3.70 Å